# Crystal structures (calculated, machine-learned potential, ±1.2 kcal/mol per atom)

### GdTmRh2
Space group Fm-3m (No. 225), 16 atoms in the conventional cell
Cell: a = 6.776 Å
Gd ×4 at 0.0000 0.5000 0.0000
Tm ×4 at 0.0000 0.0000 0.0000
Rh ×8 at 0.2500 0.7500 0.7500
Volume 77.8 Å³ per formula unit, formation energy -77 kcal/mol
Same arrangement of atoms: MgYbRh2, PmPd2Pb, HoLuIr2, TmRh2Sn

### KSn3
Space group P6_3/mmc (No. 194), 8 atoms in the conventional cell
Cell: a = 7.280 Å, c = 5.401 Å
K ×2 at 0.6667 0.3333 0.2500
Sn ×6 at 0.2785 0.1393 0.7500
Volume 123.9 Å³ per formula unit, formation energy -11 kcal/mol
Same arrangement of atoms: KTl3

### La2SO2
Space group P-3m1 (No. 164), 5 atoms in the conventional cell
Cell: a = 4.035 Å, c = 6.919 Å
La ×2 at 0.6667 0.3333 0.2799
S ×1 at 0.0000 0.0000 0.0000
O ×2 at 0.6667 0.3333 0.6287
Volume 97.6 Å³ per formula unit, formation energy -401 kcal/mol
Same arrangement of atoms: Hf2N2S, Cr2N2S, U2N2Se, Yb2SO2

### CdWO4
Space group P2/c (No. 13), 12 atoms in the conventional cell
Cell: a = 5.017 Å, b = 5.848 Å, c = 5.051 Å, β = 91.31 °
Cd ×2 at 0.5000 0.6965 0.7500
W ×2 at 0.0000 0.1792 0.7500
O ×4 at 0.7977 0.0955 0.0507
O ×4 at 0.7576 0.3718 0.6156
Volume 74.1 Å³ per formula unit, formation energy -282 kcal/mol

### KNdFeHfO6
Space group F-43m (No. 216), 40 atoms in the conventional cell
Cell: a = 7.789 Å
K ×4 at 0.2500 0.2500 0.2500
Nd ×4 at 0.7500 0.2500 0.2500
Hf ×4 at 0.0000 0.0000 0.0000
Fe ×4 at 0.5000 0.0000 0.0000
O ×24 at 0.7393 0.5000 0.5000
Volume 118.2 Å³ per formula unit, formation energy -622 kcal/mol
Same arrangement of atoms: NaSrSmWO6, EuMnBiNbO6, NaBaPrFeO6, KSrMnSnO6

### Mg14NiBiO16
Space group Pmmm (No. 47), 32 atoms in the conventional cell
Cell: a = 4.288 Å, b = 8.527 Å, c = 8.666 Å
Mg ×1 at 0.5000 0.5000 0.5000
Mg ×1 at 0.5000 0.0000 0.5000
Mg ×2 at 0.0000 0.2700 0.0000
Mg ×2 at 0.0000 0.2542 0.5000
Mg ×2 at 0.0000 0.5000 0.7498
Mg ×2 at 0.0000 0.0000 0.7343
Mg ×4 at 0.5000 0.2628 0.7433
Ni ×1 at 0.5000 0.5000 0.0000
Bi ×1 at 0.5000 0.0000 0.0000
O ×2 at 0.5000 0.5000 0.7262
O ×2 at 0.5000 0.0000 0.7322
O ×4 at 0.0000 0.2483 0.7515
O ×1 at 0.0000 0.5000 0.0000
O ×1 at 0.0000 0.0000 0.0000
O ×1 at 0.0000 0.5000 0.5000
O ×1 at 0.0000 0.0000 0.5000
O ×2 at 0.5000 0.2641 0.0000
O ×2 at 0.5000 0.2476 0.5000
Volume 316.8 Å³ per formula unit, formation energy -1998 kcal/mol

### RbLaTa2O7
Space group P4/mmm (No. 123), 11 atoms in the conventional cell
Cell: a = 3.870 Å, c = 11.107 Å
Rb ×1 at 0.5000 0.5000 0.5000
La ×1 at 0.5000 0.5000 0.0000
Ta ×2 at 0.0000 0.0000 0.2036
O ×1 at 0.0000 0.0000 0.0000
O ×4 at 0.0000 0.5000 0.1648
O ×2 at 0.0000 0.0000 0.3641
Volume 166.3 Å³ per formula unit, formation energy -817 kcal/mol
Same arrangement of atoms: CsLaNb2O7

### TaI4
Space group P-1 (No. 2), 20 atoms in the conventional cell
Cell: a = 6.992 Å, b = 10.576 Å, c = 10.623 Å, α = 100.78 °, β = 90.17 °, γ = 104.52 °
Ta ×2 at 0.8875 0.9137 0.1658
Ta ×2 at 0.8145 0.6720 0.2803
I ×2 at 0.7504 0.9454 0.9216
I ×2 at 0.5125 0.7598 0.1714
I ×2 at 0.1268 0.9044 0.3652
I ×2 at 0.7974 0.1336 0.2850
I ×2 at 0.9149 0.4575 0.6647
I ×2 at 0.5727 0.4258 0.1870
I ×2 at 0.9715 0.6799 0.0293
I ×2 at 0.3417 0.2903 0.4926
Volume 186.5 Å³ per formula unit, formation energy -59 kcal/mol

* * *

MgMn5TiP6O24
Space group P1 (No. 1), 37 atoms in the conventional cell
Cell: a = 8.415 Å, b = 8.432 Å, c = 8.635 Å, α = 92.03 °, β = 118.14 °, γ = 118.23 °
Mg ×1 at 0.8847 0.1344 0.6319; neighbours 6 O at 2.02–2.34 Å
Ti ×1 at 0.2856 0.8475 0.1386; neighbours 6 O at 1.85–2.01 Å
Mn ×1 at 0.0277 0.0182 0.0384; neighbours 6 O at 2.08–2.68 Å
Mn ×1 at 0.3195 0.3643 0.6670; neighbours 6 O at 1.97–2.63 Å
Mn ×1 at 0.0118 0.5111 0.4968; neighbours 6 O at 2.11–2.31 Å
Mn ×1 at 0.7016 0.1507 0.8544; neighbours 6 O at 1.86–2.23 Å
Mn ×1 at 0.7063 0.6335 0.3492; neighbours 6 O at 1.89–2.27 Å
P ×1 at 0.4927 0.7477 0.5341; neighbours 4 O at 1.52–1.56 Å
P ×1 at 0.7768 0.0233 0.2405; neighbours 4 O at 1.51–1.54 Å
P ×1 at 0.1953 0.4449 0.9557; neighbours 4 O at 1.49–1.58 Å
P ×1 at 0.7985 0.5576 0.0496; neighbours 4 O at 1.49–1.56 Å
P ×1 at 0.1935 0.9572 0.7511; neighbours 4 O at 1.52–1.56 Å
P ×1 at 0.5249 0.2531 0.4545; neighbours 4 O at 1.49–1.56 Å
O ×1 at 0.8053 0.8682 0.3037; neighbours 1 P at 1.51 Å, 1 Mn at 1.89 Å
O ×1 at 0.3979 0.4674 0.1047; neighbours 1 P at 1.49 Å, 1 Mn at 2.08 Å
O ×1 at 0.6280 0.6947 0.5052; neighbours 1 P at 1.52 Å, 1 Mn at 1.90 Å
O ×1 at 0.6637 0.9219 0.7183; neighbours 1 P at 1.56 Å, 2 Mn at 2.03–2.68 Å, 1 Mg at 2.34 Å
O ×1 at 0.3923 0.8156 0.3731; neighbours 1 P at 1.54 Å, 1 Ti at 1.88 Å
O ×1 at 0.3129 0.5892 0.5441; neighbours 1 P at 1.52 Å, 2 Mn at 2.11–2.22 Å
O ×1 at 0.8448 0.0707 0.1043; neighbours 1 P at 1.52 Å, 2 Mn at 2.08–2.23 Å
O ×1 at 0.9048 0.2001 0.4112; neighbours 1 P at 1.54 Å, 1 Mg at 2.06 Å, 2 Mn at 2.29–2.63 Å
O ×1 at 0.8126 0.3948 0.9894; neighbours 1 P at 1.53 Å, 1 Mn at 1.86 Å
O ×1 at 0.1496 0.4272 0.7581; neighbours 1 P at 1.55 Å, 1 Mg at 2.14 Å, 2 Mn at 2.17–2.31 Å
O ×1 at 0.9949 0.7536 0.0875; neighbours 1 P at 1.56 Å, 1 Ti at 1.98 Å, 1 Mn at 2.20 Å
O ×1 at 0.4277 0.0481 0.8104; neighbours 1 P at 1.53 Å, 1 Mn at 1.86 Å
O ×1 at 0.5370 0.9533 0.1431; neighbours 1 P at 1.54 Å, 1 Ti at 1.85 Å
O ×1 at 0.0011 0.2426 0.9180; neighbours 1 P at 1.58 Å, 2 Mn at 2.02–2.24 Å, 1 Mg at 2.15 Å
O ×1 at 0.8272 0.5585 0.2405; neighbours 1 P at 1.55 Å, 2 Mn at 1.94–2.21 Å
O ×1 at 0.1700 0.6024 0.0058; neighbours 1 P at 1.52 Å, 1 Ti at 1.85 Å
O ×1 at 0.0505 0.7662 0.5983; neighbours 1 P at 1.52 Å, 2 Mn at 2.11–2.27 Å
O ×1 at 0.1676 0.9270 0.9167; neighbours 1 P at 1.56 Å, 1 Ti at 2.01 Å, 1 Mn at 2.25 Å
O ×1 at 0.6891 0.4226 0.4329; neighbours 1 P at 1.54 Å, 2 Mn at 1.91–2.21 Å
O ×1 at 0.6624 0.1924 0.5935; neighbours 1 P at 1.53 Å, 1 Mg at 2.04 Å, 1 Mn at 2.18 Å
O ×1 at 0.3512 0.0948 0.2596; neighbours 1 P at 1.56 Å, 1 Ti at 1.99 Å, 1 Mn at 2.20 Å
O ×1 at 0.4049 0.2972 0.5113; neighbours 1 P at 1.49 Å, 1 Mn at 1.97 Å
O ×1 at 0.5991 0.5476 0.9110; neighbours 1 P at 1.49 Å, 1 Mn at 2.00 Å
O ×1 at 0.1229 0.0940 0.6911; neighbours 1 P at 1.53 Å, 1 Mg at 2.02 Å, 1 Mn at 2.18 Å
Volume 448.9 Å³ per formula unit, formation energy −2171 kcal/mol

Na3TaF8
Space group C2/c (No. 15), 48 atoms in the conventional cell
Cell: a = 11.479 Å, b = 5.314 Å, c = 11.075 Å, β = 120.90 °
Na ×8 at 0.3645 0.7426 0.3984; neighbours 8 F at 2.26–2.57 Å
Na ×4 at 0.2500 0.2500 0.5000; neighbours 6 F at 2.22–2.41 Å
Ta ×4 at 0.0000 0.6846 0.2500; neighbours 8 F at 1.98–2.04 Å
F ×8 at 0.1668 0.4876 0.2855; neighbours 1 Ta at 2.04 Å, 3 Na at 2.28–2.41 Å
F ×8 at 0.0618 0.8737 0.1393; neighbours 1 Ta at 1.98 Å, 2 Na at 2.26–2.53 Å
F ×8 at 0.3439 0.6098 0.6095; neighbours 1 Ta at 1.99 Å, 3 Na at 2.22–2.57 Å
F ×8 at 0.4422 0.0368 0.5828; neighbours 1 Ta at 2.00 Å, 3 Na at 2.22–2.42 Å
Volume 144.9 Å³ per formula unit, formation energy −910 kcal/mol

SrN
Space group Fm-3m (No. 225), 8 atoms in the conventional cell
Cell: a = 5.341 Å
Sr ×4 at 0.0000 0.0000 0.5000; neighbours 6 N at 2.67 Å
N ×4 at 0.0000 0.0000 0.0000; neighbours 6 Sr at 2.67 Å
Volume 38.1 Å³ per formula unit, formation energy −4 kcal/mol

Na3YZr3P6O24
Space group P1 (No. 1), 111 atoms in the conventional cell
Cell: a = 8.870 Å, b = 8.928 Å, c = 22.625 Å, α = 89.92 °, β = 89.98 °, γ = 60.27 °
Na: neighbours 5 to 8 O at 2.32–2.98 Å
Y: neighbours 6 O at 2.12–2.30 Å
Zr: neighbours 6 O at 2.02–2.16 Å
P: neighbours 4 O at 1.50–1.56 Å
O: neighbours 1 P at 1.50–1.56 Å, 0 to 1 Y at 2.12–2.30 Å, 0 to 2 Na at 2.32–2.98 Å, 0 to 1 Zr at 2.02–2.16 Å
Volume 518.6 Å³ per formula unit, formation energy −2589 kcal/mol